# Crystal structures (computed, ±0.03 eV/atom)

### Na8MgTi2O8
Space group Amm2 (No. 38), 38 atoms in the conventional cell
Cell: a = 6.517 Å, b = 8.761 Å, c = 10.618 Å
Na ×8 at 0.2663 0.1880 0.9445; neighbours 3 O at 2.18–2.50 Å
Na ×4 at 0.5000 0.3487 0.7283; neighbours 3 O at 2.24–2.33 Å
Na ×4 at 0.0000 0.3536 0.1907; neighbours 3 O at 2.23–2.37 Å
Mg ×2 at 0.0000 0.5000 0.6352; neighbours 2 O at 2.01 Å
Ti ×2 at 0.0000 0.5000 0.8895; neighbours 4 O at 1.77–1.88 Å
Ti ×2 at 0.5000 0.5000 0.1588; neighbours 4 O at 1.84–1.86 Å
O ×4 at 0.5000 0.3199 0.0697; neighbours 1 Ti at 1.84 Å, 3 Na at 2.24–2.33 Å
O ×4 at 0.0000 0.3313 0.9814; neighbours 1 Ti at 1.77 Å, 3 Na at 2.18–2.23 Å
O ×4 at 0.7857 0.5000 0.7708; neighbours 1 Ti at 1.88 Å, 1 Mg at 2.01 Å, 2 Na at 2.33 Å
O ×4 at 0.2776 0.5000 0.2681; neighbours 1 Ti at 1.86 Å, 4 Na at 2.37–2.50 Å
Volume 303.1 Å³ per formula unit, formation energy −2.016 eV/atom

### Na8MgTi2O8
Space group Amm2 (No. 38), 38 atoms in the conventional cell
Cell: a = 6.361 Å, b = 8.857 Å, c = 11.092 Å
Na ×8 at 0.2604 0.1756 0.9496; neighbours 3 O at 2.21–2.51 Å
Na ×4 at 0.0000 0.3446 0.1858; neighbours 3 O at 2.22–2.38 Å
Na ×4 at 0.5000 0.3539 0.6969; neighbours 3 O at 2.26–2.40 Å
Mg ×2 at 0.5000 0.5000 0.9372; neighbours 4 O at 1.97–2.01 Å
Ti ×2 at 0.5000 0.5000 0.1809; neighbours 4 O at 1.82–1.86 Å
Ti ×2 at 0.0000 0.5000 0.8959; neighbours 4 O at 1.78–1.89 Å
O ×4 at 0.0000 0.3337 0.9860; neighbours 1 Ti at 1.78 Å, 3 Na at 2.21 Å
O ×4 at 0.5000 0.3444 0.0686; neighbours 1 Ti at 1.86 Å, 1 Mg at 2.01 Å, 3 Na at 2.26–2.51 Å
O ×4 at 0.7353 0.5000 0.2736; neighbours 1 Ti at 1.82 Å, 4 Na at 2.38–2.50 Å
O ×4 at 0.2668 0.5000 0.8204; neighbours 1 Ti at 1.89 Å, 1 Mg at 1.97 Å, 2 Na at 2.40 Å
Volume 312.5 Å³ per formula unit, formation energy −2.069 eV/atom

### NaMg30TiO32
Space group Pmmm (No. 47), 64 atoms in the conventional cell
Cell: a = 8.387 Å, b = 8.408 Å, c = 8.409 Å
Na ×1 at 0.5000 0.5000 0.0000; neighbours 6 O at 2.21–2.22 Å
Mg ×1 at 0.0000 0.5000 0.0000; neighbours 6 O at 1.99–2.13 Å
Mg ×1 at 0.5000 0.5000 0.5000; neighbours 6 O at 1.98–2.19 Å
Mg ×1 at 0.0000 0.0000 0.5000; neighbours 6 O at 2.09–2.11 Å
Mg ×1 at 0.0000 0.0000 0.0000; neighbours 6 O at 2.08–2.12 Å
Mg ×1 at 0.5000 0.0000 0.5000; neighbours 6 O at 2.08–2.11 Å
Mg ×1 at 0.5000 0.0000 0.0000; neighbours 6 O at 2.00–2.13 Å
Mg ×4 at 0.7457 0.5000 0.2436; neighbours 6 O at 2.05–2.16 Å
Mg ×4 at 0.7490 0.0000 0.2485; neighbours 6 O at 2.09–2.12 Å
Mg ×4 at 0.0000 0.2483 0.2470; neighbours 6 O at 2.08–2.13 Å
Mg ×4 at 0.5000 0.2509 0.2476; neighbours 6 O at 2.09–2.12 Å
Mg ×4 at 0.7469 0.2461 0.5000; neighbours 6 O at 2.07–2.14 Å
Mg ×4 at 0.7479 0.2506 0.0000; neighbours 6 O at 2.08–2.11 Å
Ti ×1 at 0.0000 0.5000 0.5000; neighbours 6 O at 2.00–2.09 Å
O ×2 at 0.0000 0.2509 0.5000; neighbours 1 Ti at 2.09 Å, 5 Mg at 2.11–2.13 Å
O ×2 at 0.0000 0.2481 0.0000; neighbours 6 Mg at 2.08–2.12 Å
O ×2 at 0.5000 0.2495 0.5000; neighbours 6 Mg at 2.07–2.12 Å
O ×2 at 0.5000 0.2375 0.0000; neighbours 5 Mg at 2.00–2.09 Å, 1 Na at 2.21 Å
O ×8 at 0.7506 0.2506 0.2511; neighbours 6 Mg at 2.09–2.11 Å
O ×2 at 0.0000 0.5000 0.2530; neighbours 1 Ti at 2.08 Å, 5 Mg at 2.12–2.13 Å
O ×2 at 0.5000 0.5000 0.2644; neighbours 5 Mg at 1.98–2.10 Å, 1 Na at 2.22 Å
O ×2 at 0.0000 0.0000 0.2516; neighbours 6 Mg at 2.09–2.12 Å
O ×2 at 0.5000 0.0000 0.2530; neighbours 6 Mg at 2.08–2.13 Å
O ×2 at 0.7611 0.5000 0.5000; neighbours 1 Ti at 2.00 Å, 5 Mg at 2.14–2.19 Å
O ×2 at 0.7630 0.5000 0.0000; neighbours 5 Mg at 1.99–2.10 Å, 1 Na at 2.21 Å
O ×2 at 0.7513 0.0000 0.5000; neighbours 6 Mg at 2.07–2.12 Å
O ×2 at 0.7525 0.0000 0.0000; neighbours 6 Mg at 2.08–2.12 Å
Volume 592.9 Å³ per formula unit, formation energy −3.086 eV/atom